## Relaxed crystal structure (computed, ±0.7 kcal/mol per atom)

### MgV2Sb2O8
Space group P1 (No. 1), 13 atoms in the conventional cell
Cell: a = 5.777 Å, b = 6.021 Å, c = 6.067 Å, α = 94.51 °, β = 114.80 °, γ = 115.74 °
Mg ×1 at 0.7152 0.9819 0.1831; neighbours 5 O at 1.95–2.13 Å
V ×1 at 0.9850 0.9086 0.9088; neighbours 5 O at 1.91–2.06 Å
V ×1 at 0.7522 0.2792 0.5395; neighbours 6 O at 1.97–2.14 Å
Sb ×1 at 0.4822 0.3920 0.9491; neighbours 3 O at 1.98–2.00 Å
Sb ×1 at 0.2523 0.7705 0.5069; neighbours 6 O at 1.94–2.10 Å
O ×1 at 0.4651 0.1746 0.6699; neighbours 2 Sb at 2.00–2.10 Å, 1 V at 2.01 Å
O ×1 at 0.5674 0.8032 0.8289; neighbours 1 Mg at 1.95 Å, 1 Sb at 1.95 Å, 1 V at 2.02 Å
O ×1 at 0.9986 0.8476 0.2231; neighbours 1 V at 1.95 Å, 1 Sb at 1.98 Å, 1 Mg at 2.06 Å
O ×1 at 0.5499 0.8708 0.4046; neighbours 1 Sb at 1.94 Å, 1 Mg at 1.96 Å, 1 V at 2.11 Å
O ×1 at 0.9786 0.6790 0.6681; neighbours 2 V at 1.91–2.06 Å, 1 Sb at 2.09 Å
O ×1 at 0.0428 0.2216 0.8078; neighbours 2 V at 1.96 Å, 1 Sb at 2.00 Å
O ×1 at 0.4415 0.1355 0.1360; neighbours 1 Sb at 1.98 Å, 2 V at 2.06–2.14 Å, 1 Mg at 2.09 Å
O ×1 at 0.0192 0.3879 0.3766; neighbours 1 Sb at 1.97 Å, 1 V at 2.07 Å, 1 Mg at 2.13 Å
Volume 163.6 Å³ per formula unit, formation energy -590 kcal/mol

---

## Relaxed crystal structures (±1.2 kcal/mol per atom)

### PrSn3
Space group Pm-3m (No. 221), 4 atoms in the conventional cell
Cell: a = 4.688 Å
Pr ×1 at 0.5000 0.5000 0.5000; neighbours 12 Sn at 3.31 Å, 6 Pr at 4.69 Å
Sn ×3 at 0.0000 0.5000 0.0000; neighbours 4 Pr at 3.31 Å, 8 Sn at 3.31 Å
Volume 103.0 Å³ per formula unit, formation energy -58 kcal/mol
Same arrangement of atoms: TmIn3, SmTl3, GdPb3, TaRu3

### ScRe4H8NO20
Space group P1 (No. 1), 68 atoms in the conventional cell
Cell: a = 6.211 Å, b = 11.945 Å, c = 12.368 Å, α = 90.48 °, β = 91.39 °, γ = 90.87 °
Sc: neighbours 7 to 8 O at 2.07–2.85 Å
Re: neighbours 4 to 5 O at 1.70–2.37 Å
H: neighbours 1 O at 0.97–0.98 Å
N: neighbours 0 to 1 O at 1.15 Å
O: neighbours 0 to 2 Re at 1.70–2.37 Å, 0 to 1 Sc at 2.07–2.85 Å, 0 to 1 N at 1.15 Å, 0 to 2 H at 0.97–0.98 Å
Volume 458.6 Å³ per formula unit, formation energy -1102 kcal/mol

### Na2InSiO5
Space group Pnma (No. 62), 36 atoms in the conventional cell
Cell: a = 9.065 Å, b = 6.889 Å, c = 6.305 Å
Na ×8 at 0.1721 0.0316 0.3803; neighbours 9 O at 2.32–3.04 Å
In ×4 at 0.4594 0.7500 0.3830; neighbours 8 O at 2.17–2.72 Å
Si ×4 at 0.3992 0.2500 0.1739; neighbours 4 O at 1.61–1.63 Å
O ×8 at 0.4311 0.0635 0.3264; neighbours 1 Si at 1.63 Å, 2 In at 2.20–2.45 Å, 3 Na at 2.38–3.04 Å
O ×4 at 0.2272 0.2500 0.0974; neighbours 1 Si at 1.63 Å, 1 In at 2.17 Å, 4 Na at 2.39–2.54 Å
O ×4 at 0.0072 0.2500 0.5296; neighbours 1 Si at 1.61 Å, 1 In at 2.25 Å, 4 Na at 2.32–2.59 Å
O ×4 at 0.1950 0.7500 0.1808; neighbours 2 In at 2.17–2.72 Å, 4 Na at 2.32–2.70 Å
Volume 98.4 Å³ per formula unit, formation energy -434 kcal/mol

### LiAl2H6BrO6
Space group P6_3/mcm (No. 193), 32 atoms in the conventional cell
Cell: a = 5.080 Å, c = 14.892 Å
Li ×2 at 0.0000 0.0000 0.5000; neighbours 6 O at 2.10 Å
Al ×4 at 0.3333 0.6667 0.5000; neighbours 6 O at 1.88 Å
H ×12 at 0.0000 0.6797 0.8722; neighbours 1 O at 0.97 Å
Br ×2 at 0.0000 0.0000 0.2500
O ×12 at 0.0000 0.6339 0.9352; neighbours 1 H at 0.97 Å, 2 Al at 1.88 Å, 1 Li at 2.10 Å
Volume 166.4 Å³ per formula unit, formation energy -735 kcal/mol
Same arrangement of atoms: LiAl2H6ClO6

### IrNb15S32
Space group P1 (No. 1), 48 atoms in the conventional cell
Cell: a = 8.835 Å, b = 8.899 Å, c = 13.093 Å, α = 106.77 °, β = 106.62 °, γ = 97.80 °
Nb ×1 at 0.8646 0.1505 0.9998; neighbours 6 S at 2.38–2.58 Å
Nb ×1 at 0.1355 0.8601 0.0008; neighbours 6 S at 2.40–2.54 Å
Nb ×1 at 0.3677 0.1031 0.5011; neighbours 6 S at 2.39–2.63 Å
Nb ×1 at 0.9873 0.5101 0.9983; neighbours 6 S at 2.39–2.54 Å
Nb ×1 at 0.6341 0.9036 0.4963; neighbours 6 S at 2.33–2.63 Å
Nb ×1 at 0.3785 0.6031 0.0013; neighbours 6 S at 2.37–2.57 Å
Nb ×1 at 0.2606 0.2235 0.9992; neighbours 6 S at 2.38–2.59 Å
Nb ×1 at 0.6221 0.3820 0.0005; neighbours 6 S at 2.45–2.51 Å
Nb ×1 at 0.8522 0.6469 0.4997; neighbours 6 S at 2.34–2.60 Å
Nb ×1 at 0.5017 0.9938 0.9999; neighbours 6 S at 2.45–2.51 Å
Nb ×1 at 0.7300 0.2791 0.4989; neighbours 6 S at 2.33–2.65 Å
Nb ×1 at 0.1258 0.3430 0.5023; neighbours 6 S at 2.34–2.63 Å
Nb ×1 at 0.0093 0.9954 0.5016; neighbours 6 S at 2.43–2.56 Å
Nb ×1 at 0.7453 0.7725 0.9994; neighbours 6 S at 2.37–2.57 Å
Nb ×1 at 0.2662 0.7174 0.5022; neighbours 6 S at 2.34–2.62 Å
Ir ×1 at 0.5134 0.5059 0.5005; neighbours 6 S at 2.39–2.44 Å
S ×1 at 0.0206 0.7756 0.1312; neighbours 3 Nb at 2.42–2.54 Å
S ×1 at 0.3471 0.8446 0.3685; neighbours 3 Nb at 2.40–2.55 Å
S ×1 at 0.2669 0.5109 0.1230; neighbours 3 Nb at 2.37–2.59 Å
S ×1 at 0.5325 0.7699 0.6270; neighbours 2 Nb at 2.34–2.63 Å, 1 Ir at 2.40 Å
S ×1 at 0.8573 0.8630 0.8768; neighbours 3 Nb at 2.37–2.58 Å
S ×1 at 0.1424 0.1411 0.1235; neighbours 3 Nb at 2.39–2.55 Å
S ×1 at 0.5947 0.6105 0.3677; neighbours 2 Nb at 2.34–2.58 Å, 1 Ir at 2.42 Å
S ×1 at 0.4704 0.2362 0.3704; neighbours 2 Nb at 2.33–2.63 Å, 1 Ir at 2.41 Å
S ×1 at 0.5272 0.2703 0.1317; neighbours 3 Nb at 2.39–2.50 Å
S ×1 at 0.7723 0.5372 0.6372; neighbours 2 Nb at 2.38–2.50 Å, 1 Ir at 2.39 Å
S ×1 at 0.8586 0.3639 0.3794; neighbours 3 Nb at 2.40–2.57 Å
S ×1 at 0.1025 0.5964 0.8674; neighbours 3 Nb at 2.41–2.55 Å
S ×1 at 0.4011 0.8906 0.1307; neighbours 3 Nb at 2.40–2.57 Å
S ×1 at 0.6521 0.1586 0.6329; neighbours 3 Nb at 2.40–2.51 Å
S ×1 at 0.7781 0.0328 0.1341; neighbours 3 Nb at 2.39–2.53 Å
S ×1 at 0.9810 0.2315 0.8744; neighbours 3 Nb at 2.39–2.57 Å
S ×1 at 0.0174 0.2702 0.6296; neighbours 3 Nb at 2.34–2.65 Å
S ×1 at 0.7311 0.9947 0.3713; neighbours 3 Nb at 2.33–2.60 Å
S ×1 at 0.6519 0.6520 0.1322; neighbours 3 Nb at 2.42–2.55 Å
S ×1 at 0.0996 0.0916 0.3637; neighbours 3 Nb at 2.37–2.50 Å
S ×1 at 0.3462 0.3426 0.8653; neighbours 3 Nb at 2.40–2.53 Å
S ×1 at 0.8957 0.9085 0.6355; neighbours 3 Nb at 2.39–2.50 Å
S ×1 at 0.2764 0.0078 0.6314; neighbours 3 Nb at 2.39–2.62 Å
S ×1 at 0.9843 0.7251 0.3750; neighbours 3 Nb at 2.43–2.59 Å
S ×1 at 0.2248 0.9646 0.8642; neighbours 3 Nb at 2.38–2.51 Å
S ×1 at 0.5975 0.1044 0.8685; neighbours 3 Nb at 2.39–2.51 Å
S ×1 at 0.8995 0.4083 0.1359; neighbours 3 Nb at 2.38–2.51 Å
S ×1 at 0.1388 0.6372 0.6200; neighbours 3 Nb at 2.36–2.60 Å
S ×1 at 0.2389 0.4640 0.3705; neighbours 2 Nb at 2.34–2.63 Å, 1 Ir at 2.44 Å
S ×1 at 0.4726 0.7234 0.8689; neighbours 3 Nb at 2.42–2.55 Å
S ×1 at 0.4038 0.3975 0.6198; neighbours 2 Nb at 2.39–2.55 Å, 1 Ir at 2.41 Å
S ×1 at 0.7226 0.4847 0.8703; neighbours 3 Nb at 2.39–2.57 Å
Volume 917.4 Å³ per formula unit, formation energy -1190 kcal/mol

### Ba6MgCr2O10
Space group P1 (No. 1), 19 atoms in the conventional cell
Cell: a = 7.232 Å, b = 7.551 Å, c = 8.059 Å, α = 62.16 °, β = 82.05 °, γ = 63.25 °
Ba ×1 at 0.2166 0.5630 0.1096; neighbours 5 O at 2.55–2.86 Å
Ba ×1 at 0.7934 0.4353 0.8687; neighbours 8 O at 2.63–3.12 Å
Ba ×1 at 0.2862 0.0308 0.1019; neighbours 7 O at 2.57–2.91 Å
Ba ×1 at 0.6832 0.0070 0.8260; neighbours 8 O at 2.61–3.17 Å
Ba ×1 at 0.1638 0.0457 0.6204; neighbours 7 O at 2.51–3.07 Å
Ba ×1 at 0.8440 0.9423 0.3602; neighbours 6 O at 2.55–3.06 Å
Mg ×1 at 0.5485 0.6731 0.4862; neighbours 4 O at 1.93–2.01 Å
Cr ×1 at 0.7523 0.4962 0.2655; neighbours 4 O at 1.82–1.95 Å
Cr ×1 at 0.2497 0.5158 0.7065; neighbours 4 O at 1.82–1.92 Å
O ×1 at 0.9969 0.9779 0.0060; neighbours 6 Ba at 2.55–3.07 Å
O ×1 at 0.5749 0.8381 0.5979; neighbours 1 Mg at 1.93 Å, 4 Ba at 2.63–3.02 Å
O ×1 at 0.2366 0.2694 0.7319; neighbours 1 Cr at 1.82 Å, 4 Ba at 2.51–3.12 Å
O ×1 at 0.5526 0.6186 0.0781; neighbours 1 Cr at 1.82 Å, 4 Ba at 2.61–3.17 Å
O ×1 at 0.6734 0.7834 0.2459; neighbours 1 Cr at 1.91 Å, 1 Mg at 1.99 Å, 3 Ba at 2.55–3.00 Å
O ×1 at 0.2560 0.7389 0.4608; neighbours 1 Cr at 1.92 Å, 1 Mg at 1.96 Å, 3 Ba at 2.70–2.94 Å
O ×1 at 0.0227 0.7172 0.7680; neighbours 1 Cr at 1.87 Å, 5 Ba at 2.61–3.06 Å
O ×1 at 0.7464 0.3594 0.5382; neighbours 1 Cr at 1.95 Å, 1 Mg at 2.01 Å, 3 Ba at 2.78–3.06 Å
O ×1 at 0.0056 0.2857 0.2433; neighbours 1 Cr at 1.86 Å, 5 Ba at 2.65–3.05 Å
O ×1 at 0.4527 0.3521 0.9152; neighbours 1 Cr at 1.90 Å, 4 Ba at 2.65–2.88 Å
Volume 346.1 Å³ per formula unit, formation energy -1152 kcal/mol

### Pd2ZnIn
Space group Fm-3m (No. 225), 16 atoms in the conventional cell
Cell: a = 6.254 Å
Zn ×4 at 0.5000 0.0000 0.0000; neighbours 8 Pd at 2.71 Å, 6 In at 3.13 Å
In ×4 at 0.0000 0.0000 0.0000; neighbours 8 Pd at 2.71 Å, 6 Zn at 3.13 Å
Pd ×8 at 0.2500 0.2500 0.7500; neighbours 4 In at 2.71 Å, 4 Zn at 2.71 Å, 6 Pd at 3.13 Å
Volume 61.2 Å³ per formula unit, formation energy -61 kcal/mol
Same arrangement of atoms: NbCo2Sn, LiYbAu2, CsRb2Bi, Y2RuAg

### Mn8Ga5
Space group I-43m (No. 217), 52 atoms in the conventional cell
Cell: a = 9.022 Å
Mn ×8 at 0.6063 0.3937 0.3937; neighbours 7 Ga at 2.62–3.37 Å, 6 Mn at 2.71–2.76 Å
Mn ×24 at 0.5322 0.1840 0.1840; neighbours 6 Ga at 2.56–2.89 Å, 9 Mn at 2.66–3.62 Å
Ga ×8 at 0.3217 0.6783 0.6783; neighbours 10 Mn at 2.59–3.37 Å, 3 Ga at 2.78 Å
Ga ×12 at 0.5000 0.5000 0.1449; neighbours 10 Mn at 2.56–2.89 Å, 3 Ga at 2.61–2.78 Å
Volume 183.6 Å³ per formula unit, formation energy 0 kcal/mol